# Crystal structures (computed, ±0.05 eV per atom)

TbCl3
Space group Cmcm (No. 63), 16 atoms in the conventional cell
Cell: a = 3.838 Å, b = 11.708 Å, c = 8.439 Å
Tb ×4 at 0.0000 0.2572 0.7500; neighbours 8 Cl at 2.67–2.89 Å
Cl ×8 at 0.5000 0.1476 0.5661; neighbours 3 Tb at 2.78–2.89 Å
Cl ×4 at 0.0000 0.0846 0.2500; neighbours 2 Tb at 2.67 Å
Volume 94.8 Å³ per formula unit, formation energy -10.47 eV per formula unit

---

VCr2MnTe4
Space group P2/m (No. 10), 8 atoms in the conventional cell
Cell: a = 6.418 Å, b = 3.978 Å, c = 7.359 Å, β = 94.52 °
Mn ×1 at 0.0000 0.5000 0.5000; neighbours 6 Te at 2.86–2.91 Å, 2 Cr at 3.21 Å
V ×1 at 0.0000 0.0000 0.0000; neighbours 6 Te at 2.84 Å, 2 Cr at 3.21 Å
Cr ×1 at 0.5000 0.0000 0.0000; neighbours 6 Te at 2.77–3.01 Å, 2 V at 3.21 Å
Cr ×1 at 0.5000 0.5000 0.5000; neighbours 6 Te at 2.76–3.10 Å, 2 Mn at 3.21 Å
Te ×2 at 0.2450 0.5000 0.8412; neighbours 3 Cr at 2.77–3.10 Å, 2 V at 2.84 Å, 1 Mn at 2.86 Å
Te ×2 at 0.2547 0.0000 0.3329; neighbours 3 Cr at 2.76–3.01 Å, 1 V at 2.84 Å, 2 Mn at 2.91 Å
Volume 187.3 Å³ per formula unit, formation energy -2.67 eV per formula unit

---

LiPm2Al
Space group Fm-3m (No. 225), 16 atoms in the conventional cell
Cell: a = 7.386 Å
Li ×4 at 0.0000 0.0000 0.0000; neighbours 8 Pm at 3.20 Å
Pm ×8 at 0.2500 0.2500 0.2500; neighbours 4 Al at 3.20 Å, 4 Li at 3.20 Å, 6 Pm at 3.69 Å
Al ×4 at 0.5000 0.5000 0.5000; neighbours 8 Pm at 3.20 Å
Volume 100.8 Å³ per formula unit, formation energy -0.87 eV per formula unit

---

Mg2CeEr
Space group Fm-3m (No. 225), 16 atoms in the conventional cell
Cell: a = 7.629 Å
Ce ×4 at 0.0000 0.5000 0.0000; neighbours 8 Mg at 3.30 Å, 6 Er at 3.81 Å
Er ×4 at 0.0000 0.0000 0.0000; neighbours 8 Mg at 3.30 Å, 6 Ce at 3.81 Å
Mg ×8 at 0.2500 0.2500 0.2500; neighbours 4 Er at 3.30 Å, 4 Ce at 3.30 Å
Volume 111.0 Å³ per formula unit, formation energy -0.37 eV per formula unit